Mixtures of solids and their lowest-energy products at 0 K (calculated, machine-learned potential)

SiBr4 + 2 Mn -> Si + 2 MnBr2   -3.28 ± 0.14 eV
27 ReS2 + 36 Eu -> 15 Re + 32 EuS + 2 Eu2Re6S11   -145.57 ± 1.4 eV
PdSe2 + 4 Rb -> Pd + 2 Rb2Se   -6.52 ± 0.3 eV
Gd2O3 + Bi: no products of lower energy found

3 CuBr2 + 2 Sc → 3 Cu + 2 ScBr3   -251 ± 5 kcal/mol
CaBr2 + PBr3: no products of lower energy found
DyI3 + PI3: no products of lower energy found
3 OsCl4 + 2 W → 3 Os + 2 WCl6   -120 ± 8 kcal/mol
B2O3 + Ir: no products of lower energy found
CdSe + 2 Na → Cd + Na2Se   -53 ± 4 kcal/mol
ThS2 + CuS: no products of lower energy found
2 TiS2 + 2 Th → Th2S3 + Ti2S   -145 ± 16 kcal/mol

3 PdSe + 2 Ce ⟶ 3 Pd + Ce2Se3   -206 ± 7 kcal/mol
3 PaCl5 + 5 Tb ⟶ 3 Pa + 5 TbCl3   -358 ± 10 kcal/mol
FeSe + Pb ⟶ Fe + PbSe   -10 ± 3 kcal/mol

Ag2O + Fe2O3 ⟶ 2 AgFeO2
Formation energies (eV): Ag2O -0.361; Fe2O3 -8.605; AgFeO2 -4.624.
ΔE = 2×(-4.624) − 1×(-0.361) − 1×(-8.605) ≈ -0.28 ± 0.13 eV

PbSe2 + Mo ⟶ Pb + MoSe2
Formation energies (eV): PbSe2 -0.97; Mo 0.00; Pb 0.00; MoSe2 -2.29.
ΔE = 1×(0.00) + 1×(-2.29) − 1×(-0.97) − 1×(0.00) = -1.32 ± 0.15 eV

3 CF4 + 4 La ⟶ 3 C + 4 LaF3
Formation energies (eV): CF4 -9.983; La 0.000; C 0.000; LaF3 -17.874.
ΔE = 3×(0.000) + 4×(-17.874) − 3×(-9.983) − 4×(0.000) ≈ -41.55 ± 0.4 eV

TcS2 + Pb: no products of lower energy found

YBr3 + TiBr4: no products of lower energy found

MoCl4 + IrCl3: no products of lower energy found